# Crystal structures (calculated, machine-learned potential, ±4 kJ/mol per atom)

UF6
Space group Pnma (No. 62), 28 atoms in the conventional cell
Cell: a = 10.035 Å, b = 8.794 Å, c = 4.990 Å
U ×4; neighbours 6 F at 1.99 Å
F ×8; neighbours 1 U at 1.99 Å
F ×4; neighbours 1 U at 1.99 Å
F ×8; neighbours 1 U at 1.99 Å
F ×4; neighbours 1 U at 1.99 Å
Volume 110.1 Å³ per formula unit, formation energy -2232 kJ/mol

---

LiCu5P2O8
Space group P1 (No. 1), 32 atoms in the conventional cell
Cell: a = 5.406 Å, b = 6.247 Å, c = 10.258 Å, α = 89.43 °, β = 87.91 °, γ = 89.89 °
Li ×1; neighbours 4 O at 1.95–2.09 Å
Li ×1; neighbours 4 O at 1.94–1.98 Å
Cu ×1; neighbours 4 O at 1.95–2.34 Å
Cu ×1; neighbours 4 O at 2.04–2.27 Å
Cu ×1; neighbours 4 O at 2.07–2.21 Å
Cu ×1; neighbours 4 O at 2.05–2.19 Å
Cu ×1; neighbours 4 O at 1.97–2.31 Å
Cu ×1; neighbours 4 O at 2.02–2.29 Å
Cu ×1; neighbours 4 O at 2.03–2.21 Å
Cu ×1; neighbours 4 O at 2.02–2.23 Å
Cu ×1; neighbours 4 O at 2.03–2.23 Å
Cu ×1; neighbours 4 O at 2.08–2.22 Å
P ×1; neighbours 4 O at 1.53–1.56 Å
P ×1; neighbours 4 O at 1.53–1.55 Å
P ×1; neighbours 4 O at 1.54–1.56 Å
P ×1; neighbours 4 O at 1.53–1.55 Å
O ×1; neighbours 1 P at 1.54 Å, 3 Cu at 2.03–2.26 Å
O ×1; neighbours 1 P at 1.53 Å, 1 Li at 1.95 Å, 2 Cu at 2.23–2.27 Å
O ×1; neighbours 1 P at 1.54 Å, 2 Li at 1.97–2.00 Å, 1 Cu at 2.17 Å
O ×1; neighbours 1 P at 1.53 Å, 3 Cu at 2.21–2.34 Å
O ×1; neighbours 1 P at 1.55 Å, 1 Li at 1.95 Å, 2 Cu at 2.03 Å
O ×1; neighbours 1 P at 1.55 Å, 3 Cu at 1.98–2.18 Å
O ×1; neighbours 1 P at 1.55 Å, 2 Li at 1.98–2.09 Å, 1 Cu at 2.07 Å
O ×1; neighbours 1 P at 1.55 Å, 3 Cu at 1.95–2.08 Å
O ×1; neighbours 1 P at 1.53 Å, 3 Cu at 2.07–2.27 Å
O ×1; neighbours 1 P at 1.53 Å, 3 Cu at 2.16–2.21 Å
O ×1; neighbours 1 P at 1.54 Å, 3 Cu at 2.11–2.29 Å
O ×1; neighbours 1 P at 1.54 Å, 1 Li at 1.94 Å, 2 Cu at 2.02–2.31 Å
O ×1; neighbours 1 P at 1.54 Å, 3 Cu at 1.95–2.10 Å
O ×1; neighbours 1 P at 1.56 Å, 1 Li at 2.00 Å, 2 Cu at 2.02–2.09 Å
O ×1; neighbours 1 P at 1.55 Å, 3 Cu at 2.02–2.23 Å
O ×1; neighbours 1 P at 1.56 Å, 3 Cu at 1.97–2.15 Å
Volume 173.1 Å³ per formula unit, formation energy -2500 kJ/mol

* * *

# Crystal structure (±0.7 kcal/mol per atom)

TiS3
Space group Cm (No. 8), 8 atoms in the conventional cell
Cell: a = 8.756 Å, b = 3.290 Å, c = 4.953 Å, β = 104.19 °
Ti ×2 at 0.4753 0.5000 0.9915
S ×2 at 0.0034 0.5000 0.3744
S ×2 at 0.1817 0.5000 0.0102
S ×2 at 0.3398 0.0000 0.6239
Volume 69.2 Å³ per formula unit, formation energy -84 kcal/mol